# Crystal structures (computed, ±1.2 kcal/mol per atom)

### NaBa2Sr2Sb3O12
Space group P-4n2 (No. 118), 40 atoms in the conventional cell
Cell: a = 8.121 Å, c = 8.230 Å
Ba ×4; neighbours 12 O at 2.75–3.06 Å
Na ×2; neighbours 6 O at 2.22 Å
Sr ×4; neighbours 12 O at 2.65–3.15 Å
Sb ×2; neighbours 6 O at 1.88–2.05 Å
Sb ×4; neighbours 6 O at 1.88–2.06 Å
O ×4; neighbours 1 Sb at 1.88 Å, 1 Na at 2.23 Å, 2 Ba at 2.88 Å, 2 Sr at 2.88 Å
O ×8; neighbours 1 Sb at 1.88 Å, 1 Na at 2.22 Å, 2 Sr at 2.65–3.15 Å, 2 Ba at 2.75–3.06 Å
O ×8; neighbours 2 Sb at 2.05 Å, 2 Sr at 2.65–3.14 Å, 2 Ba at 2.75–3.05 Å
O ×2; neighbours 2 Sb at 2.05 Å, 2 Sr at 2.84 Å, 2 Ba at 2.89 Å
O ×2; neighbours 2 Sb at 2.06 Å, 2 Ba at 2.85 Å, 2 Sr at 2.90 Å
Volume 271.4 Å³ per formula unit, formation energy -1133 kcal/mol

### LiCaBi
Space group Pnma (No. 62), 12 atoms in the conventional cell
Cell: a = 7.723 Å, b = 4.677 Å, c = 8.407 Å
Li ×4; neighbours 4 Bi at 2.82–2.97 Å, 6 Ca at 3.27–3.67 Å
Ca ×4; neighbours 6 Bi at 3.23–3.84 Å, 6 Li at 3.27–3.67 Å, 4 Ca at 3.95–4.12 Å
Bi ×4; neighbours 4 Li at 2.82–2.97 Å, 6 Ca at 3.23–3.84 Å
Volume 75.9 Å³ per formula unit, formation energy -65 kcal/mol